Relaxed crystal structure (computed, ±0.03 eV/atom)

### CsLa2Ti2TaO10
Space group P4mm (No. 99), 16 atoms in the conventional cell
Cell: a = 3.855 Å, c = 15.345 Å
Cs ×1 at 0.0000 0.0000 0.5088
La ×1 at 0.0000 0.0000 0.8467
La ×1 at 0.0000 0.0000 0.1291
Ta ×1 at 0.5000 0.5000 0.2796
Ti ×1 at 0.5000 0.5000 0.9982
Ti ×1 at 0.5000 0.5000 0.7139
O ×1 at 0.5000 0.5000 0.8789
O ×1 at 0.5000 0.5000 0.1297
O ×1 at 0.5000 0.5000 0.6046
O ×1 at 0.5000 0.5000 0.3950
O ×2 at 0.0000 0.5000 0.7503
O ×2 at 0.0000 0.5000 0.2488
O ×2 at 0.0000 0.5000 0.0086
Volume 228.0 Å³ per formula unit, formation energy -3.394 eV/atom
Same arrangement of atoms: RbLa2Ti2TaO10